Mixtures of solids and their lowest-energy products at 0 K (computed)

SiSe2 + Os: no products of lower energy found

CdO + Fe2O3: no products of lower energy found

---

IrTe2 + PbTe: no products of lower energy found
Ac2O3 + CO2: no products of lower energy found
Yb2O3 + MnO: no products of lower energy found
ThS2 + Pt: no products of lower energy found
EuI2 + CaI2: no products of lower energy found
PtI2 + 2 Cs -> Pt + 2 CsI   -663 ± 10 kJ/mol
2 RuCl3 + 3 Hg -> 2 Ru + 3 HgCl2   -176 ± 20 kJ/mol
NdF3 + MnF4: no products of lower energy found
LaF3 + Al: no products of lower energy found
WCl6 + YbCl3: no products of lower energy found

---

TcBr4 + BeBr2: no products of lower energy found
Gd2Se3 + 2 Sm → Gd + SmSe + SmGdSe2   -2.33 ± 0.3 eV
La2O3 + 6 Li → 2 La + 3 Li2O   -0.11 ± 0.2 eV

---

Nd2Te3 + Tm2Te3: no products of lower energy found
4 DyBr3 + 4 Y ⟶ Dy + 3 DyBr2 + 2 Y2Br3   −60 ± 9 kcal/mol
3 SnBr4 + 4 Ac ⟶ 3 Sn + 4 AcBr3   −614 ± 9 kcal/mol

---

PuO2 + V2O5: no products of lower energy found
2 Sr3N2 + 3 Hf = 5 Sr + 2 HfN + SrHfN2   -175 ± 30 kcal/mol
As2Te3 + Y2Te3 = 2 As + 2 YTe3   -7 ± 9 kcal/mol
Tm2Te3 + Ag2Te = 2 TmAgTe2   -3 ± 6 kcal/mol

---

RhBr3 + TlBr: no products of lower energy found
BeCl2 + CCl4: no products of lower energy found